## Relaxed crystal structure (calculated, machine-learned potential, ±1.2 kcal/mol per atom)

KMnRu
Space group F-43m (No. 216), 12 atoms in the conventional cell
Cell: a = 6.596 Å
K ×4; neighbours 4 Ru at 2.86 Å, 6 Mn at 3.30 Å, 12 K at 4.66 Å
Mn ×4; neighbours 4 Ru at 2.86 Å, 6 K at 3.30 Å
Ru ×4; neighbours 4 Mn at 2.86 Å, 4 K at 2.86 Å
Volume 71.8 Å³ per formula unit, formation energy 103 kcal/mol
Same arrangement of atoms: SmPtSb, TmRhBi, ZrPtSi, CePdBi